Relaxed crystal structures (computed, ±0.03 eV/atom)

MgTa2O6
Space group Pmn2_1 (No. 31), 18 atoms in the conventional cell
Cell: a = 7.475 Å, b = 5.474 Å, c = 5.124 Å
Mg ×2 at 0.5000 0.3245 0.5331; neighbours 6 O at 2.05–2.22 Å
Ta ×4 at 0.2532 0.7620 0.5122; neighbours 6 O at 1.92–2.04 Å
O ×4 at 0.6821 0.0658 0.6783; neighbours 2 Ta at 1.93–2.02 Å, 1 Mg at 2.10 Å
O ×4 at 0.3086 0.5242 0.7744; neighbours 2 Ta at 1.92–2.04 Å, 1 Mg at 2.18 Å
O ×2 at 0.5000 0.2273 0.1468; neighbours 2 Ta at 2.02 Å, 1 Mg at 2.05 Å
O ×2 at 0.5000 0.7114 0.4009; neighbours 2 Ta at 1.95 Å, 1 Mg at 2.22 Å
Volume 104.8 Å³ per formula unit, formation energy -3.069 eV/atom

Tl2SO3
Space group P-1 (No. 2), 24 atoms in the conventional cell
Cell: a = 6.217 Å, b = 7.258 Å, c = 10.031 Å, α = 86.84 °, β = 87.74 °, γ = 84.08 °
Tl ×2 at 0.2439 0.2219 0.5783; neighbours 4 O at 2.57–2.77 Å
Tl ×2 at 0.2650 0.5277 0.2692; neighbours 4 O at 2.60–2.93 Å
Tl ×2 at 0.2540 0.6524 0.9204; neighbours 3 O at 2.58–2.74 Å
Tl ×2 at 0.2526 0.0423 0.2478; neighbours 6 O at 2.69–3.00 Å
S ×2 at 0.7243 0.2945 0.4122; neighbours 3 O at 1.52–1.54 Å
S ×2 at 0.7878 0.8330 0.0911; neighbours 3 O at 1.52–1.54 Å
O ×2 at 0.9754 0.7991 0.1888; neighbours 1 S at 1.54 Å, 3 Tl at 2.64–2.69 Å
O ×2 at 0.5935 0.7669 0.1692; neighbours 1 S at 1.52 Å, 3 Tl at 2.77–2.93 Å
O ×2 at 0.1825 0.7695 0.4510; neighbours 1 S at 1.54 Å, 3 Tl at 2.60–2.82 Å
O ×2 at 0.9171 0.3488 0.3240; neighbours 1 S at 1.53 Å, 3 Tl at 2.66–3.00 Å
O ×2 at 0.1542 0.3088 0.0159; neighbours 1 S at 1.53 Å, 3 Tl at 2.58–2.98 Å
O ×2 at 0.6584 0.1219 0.3529; neighbours 1 S at 1.52 Å, 2 Tl at 2.57–2.90 Å
Volume 112.3 Å³ per formula unit, formation energy -1.101 eV/atom

SiBr2
Space group C2/c (No. 15), 72 atoms in the conventional cell
Cell: a = 18.112 Å, b = 9.944 Å, c = 14.088 Å, β = 110.54 °
Si ×8 at 0.8497 0.6006 0.5832; neighbours 2 Br at 2.20 Å, 2 Si at 2.34 Å
Si ×8 at 0.7186 0.5348 0.5026; neighbours 2 Br at 2.20 Å, 2 Si at 2.34 Å
Si ×8 at 0.8768 0.7998 0.5126; neighbours 2 Br at 2.20 Å, 2 Si at 2.34 Å
Br ×8 at 0.8669 0.6295 0.7445; neighbours 1 Si at 2.20 Å
Br ×8 at 0.6967 0.3621 0.5869; neighbours 1 Si at 2.20 Å
Br ×8 at 0.7031 0.4821 0.3447; neighbours 1 Si at 2.21 Å
Br ×8 at 0.8779 0.7468 0.3610; neighbours 1 Si at 2.21 Å
Br ×8 at 0.9905 0.8858 0.6078; neighbours 1 Si at 2.20 Å
Br ×8 at 0.9275 0.4390 0.5668; neighbours 1 Si at 2.20 Å
Volume 99.0 Å³ per formula unit, formation energy -0.720 eV/atom

BaMgTiO3
Space group R3 (No. 146), 18 atoms in the conventional cell
Cell: a = 5.751 Å, c = 12.079 Å
Ba ×3 at 0.3333 0.6667 0.6102; neighbours 6 O at 2.71–3.03 Å
Mg ×3 at 0.3333 0.6667 0.3410; neighbours 3 O at 1.96 Å
Ti ×3 at 0.3333 0.6667 0.0985; neighbours 3 O at 1.82 Å
O ×9 at 0.9987 0.3827 0.0740; neighbours 1 Ti at 1.82 Å, 1 Mg at 1.96 Å, 2 Ba at 2.71–3.03 Å
Volume 115.3 Å³ per formula unit, formation energy -2.688 eV/atom

* * *

Relaxed crystal structures (±5 kJ/mol per atom)

### CsAlH2
Space group P1 (No. 1), 16 atoms in the conventional cell
Cell: a = 6.844 Å, b = 7.469 Å, c = 8.371 Å, α = 69.53 °, β = 80.01 °, γ = 74.01 °
Cs ×1 at 0.7157 0.8374 0.5494; neighbours 8 H at 2.86–3.72 Å
Cs ×1 at 0.5103 0.1024 0.9551; neighbours 7 H at 2.92–3.73 Å
Cs ×1 at 0.1589 0.3466 0.3957; neighbours 5 H at 2.94–3.28 Å
Cs ×1 at 0.7513 0.5134 0.0341; neighbours 5 H at 2.86–3.12 Å
Al ×1 at 0.2225 0.5887 0.7036; neighbours 2 H at 1.70–1.76 Å
Al ×1 at 0.0832 0.9736 0.8150; neighbours 3 H at 1.63–1.73 Å
Al ×1 at 0.2861 0.7984 0.3723; neighbours 2 H at 1.67 Å
Al ×1 at 0.0115 0.9128 0.1465; neighbours 2 H at 1.67 Å
H ×1 at 0.9031 0.1149 0.6860; neighbours 1 Al at 1.66 Å, 3 Cs at 3.04–3.30 Å
H ×1 at 0.2979 0.0258 0.7152; neighbours 1 Al at 1.63 Å, 3 Cs at 2.96–3.14 Å
H ×1 at 0.3968 0.9861 0.3237; neighbours 1 Al at 1.67 Å, 3 Cs at 2.86–2.94 Å
H ×1 at 0.4292 0.5723 0.8005; neighbours 1 Al at 1.70 Å, 3 Cs at 3.04–3.21 Å
H ×1 at 0.4743 0.6350 0.3063; neighbours 1 Al at 1.68 Å, 4 Cs at 2.93–3.73 Å
H ×1 at 0.0596 0.7547 0.8013; neighbours 2 Al at 1.73–1.76 Å, 2 Cs at 3.12–3.22 Å
H ×1 at 0.8746 0.7422 0.2095; neighbours 1 Al at 1.67 Å, 4 Cs at 2.96–3.48 Å
H ×1 at 0.8250 0.0958 0.1859; neighbours 1 Al at 1.68 Å, 3 Cs at 2.86–3.11 Å
Volume 96.0 Å³ per formula unit, formation energy −59 kJ/mol

### MgHo2Tl
Space group Fm-3m (No. 225), 16 atoms in the conventional cell
Cell: a = 7.443 Å
Ho ×8 at 0.7500 0.2500 0.2500; neighbours 4 Tl at 3.22 Å, 4 Mg at 3.22 Å, 6 Ho at 3.72 Å
Mg ×4 at 0.5000 0.5000 0.0000; neighbours 8 Ho at 3.22 Å
Tl ×4 at 0.5000 0.0000 0.0000; neighbours 8 Ho at 3.22 Å
Volume 103.1 Å³ per formula unit, formation energy −126 kJ/mol

### FeAl3Si2
Space group Pbcn (No. 60), 24 atoms in the conventional cell
Cell: a = 6.032 Å, b = 6.033 Å, c = 9.471 Å
Al ×4 at 0.5000 0.5000 0.0000; neighbours 2 Fe at 2.37 Å, 4 Si at 2.64–2.72 Å, 4 Al at 2.65–2.71 Å
Al ×8 at 0.6381 0.1293 0.8649; neighbours 2 Fe at 2.54–2.59 Å, 4 Si at 2.59–2.77 Å, 3 Al at 2.65–2.74 Å
Fe ×4 at 0.5000 0.5154 0.2500; neighbours 6 Al at 2.37–2.59 Å, 4 Si at 2.42–2.45 Å
Si ×8 at 0.6629 0.1741 0.1552; neighbours 2 Fe at 2.42–2.45 Å, 6 Al at 2.59–2.77 Å, 1 Si at 2.66 Å
Volume 86.2 Å³ per formula unit, formation energy −114 kJ/mol

### Mn3NbP6O24
Space group P1 (No. 1), 34 atoms in the conventional cell
Cell: a = 8.133 Å, b = 8.152 Å, c = 8.570 Å, α = 90.37 °, β = 118.07 °, γ = 119.60 °
Mn ×1 at 0.2976 0.1485 0.4308; neighbours 6 O at 1.82–1.99 Å
Mn ×1 at 0.7048 0.3534 0.0561; neighbours 6 O at 1.83–1.93 Å
Mn ×1 at 0.2909 0.6466 0.9443; neighbours 6 O at 1.86–1.91 Å
Nb ×1 at 0.7207 0.8552 0.5896; neighbours 6 O at 1.92–2.00 Å
P ×1 at 0.4913 0.4577 0.2430; neighbours 4 O at 1.52–1.54 Å
P ×1 at 0.2100 0.7553 0.2403; neighbours 4 O at 1.51–1.54 Å
P ×1 at 0.7768 0.0277 0.2424; neighbours 4 O at 1.50–1.59 Å
P ×1 at 0.2363 0.9680 0.7606; neighbours 4 O at 1.51–1.54 Å
P ×1 at 0.7893 0.2638 0.7590; neighbours 4 O at 1.52–1.53 Å
P ×1 at 0.4783 0.5164 0.7488; neighbours 4 O at 1.51–1.55 Å
O ×1 at 0.6643 0.4961 0.8938; neighbours 1 P at 1.53 Å, 1 Mn at 1.83 Å
O ×1 at 0.4015 0.1561 0.9299; neighbours 1 P at 1.54 Å, 1 Mn at 1.84 Å
O ×1 at 0.3645 0.2529 0.2601; neighbours 1 P at 1.52 Å, 1 Mn at 1.86 Å
O ×1 at 0.7347 0.2181 0.9079; neighbours 1 P at 1.53 Å, 1 Mn at 1.85 Å
O ×1 at 0.6648 0.4852 0.2023; neighbours 1 P at 1.52 Å, 1 Mn at 1.88 Å
O ×1 at 0.6245 0.6148 0.4314; neighbours 1 P at 1.54 Å, 1 Nb at 1.94 Å
O ×1 at 0.1539 0.9012 0.2692; neighbours 1 P at 1.52 Å, 1 Mn at 1.86 Å
O ×1 at 0.0200 0.5444 0.1932; neighbours 1 P at 1.51 Å, 1 Mn at 1.89 Å
O ×1 at 0.7597 0.2043 0.2249; neighbours 1 P at 1.52 Å, 1 Mn at 1.93 Å
O ×1 at 0.2185 0.0115 0.5838; neighbours 1 P at 1.51 Å, 1 Mn at 1.87 Å
O ×1 at 0.0086 0.8936 0.7379; neighbours 1 P at 1.54 Å, 1 Nb at 1.92 Å
O ×1 at 0.5858 0.2162 0.5699; neighbours 1 P at 1.53 Å, 1 Mn at 1.82 Å
O ×1 at 0.4226 0.8032 0.4230; neighbours 1 P at 1.54 Å, 1 Nb at 1.95 Å
O ×1 at 0.0002 0.1012 0.2470; neighbours 1 P at 1.59 Å, 1 Mn at 1.99 Å
O ×1 at 0.8096 0.9959 0.4246; neighbours 1 P at 1.50 Å, 1 Nb at 2.00 Å
O ×1 at 0.2799 0.8062 0.7855; neighbours 1 P at 1.52 Å, 1 Mn at 1.89 Å
O ×1 at 0.9772 0.4760 0.8045; neighbours 1 P at 1.52 Å, 1 Mn at 1.86 Å
O ×1 at 0.8480 0.1175 0.7344; neighbours 1 P at 1.53 Å, 1 Nb at 1.94 Å
O ×1 at 0.3489 0.3725 0.5555; neighbours 1 P at 1.53 Å, 1 Mn at 1.86 Å
O ×1 at 0.3118 0.4948 0.7942; neighbours 1 P at 1.51 Å, 1 Mn at 1.90 Å
O ×1 at 0.2687 0.7934 0.0915; neighbours 1 P at 1.54 Å, 1 Mn at 1.86 Å
O ×1 at 0.6137 0.7274 0.7396; neighbours 1 P at 1.55 Å, 1 Nb at 1.92 Å
O ×1 at 0.6090 0.8368 0.0823; neighbours 1 P at 1.51 Å, 1 Mn at 1.91 Å
O ×1 at 0.3138 0.4882 0.0984; neighbours 1 P at 1.54 Å, 1 Mn at 1.86 Å
Volume 414.3 Å³ per formula unit, formation energy −7288 kJ/mol

### Mg6AlBO8
Space group Amm2 (No. 38), 32 atoms in the conventional cell
Cell: a = 8.520 Å, b = 5.953 Å, c = 5.810 Å
Mg ×2 at 0.5000 0.0000 0.0146; neighbours 6 O at 2.08–2.37 Å
Mg ×2 at 0.5000 0.0000 0.5090; neighbours 6 O at 1.97–2.08 Å
Mg ×8 at 0.7552 0.2574 0.2608; neighbours 6 O at 2.07–2.23 Å
Al ×2 at 0.0000 0.0000 0.1093; neighbours 4 O at 1.82–1.97 Å
B ×2 at 0.0000 0.0000 0.4921; neighbours 2 O at 1.42 Å
O ×4 at 0.7783 0.0000 0.0143; neighbours 1 Al at 1.97 Å, 5 Mg at 2.07–2.37 Å
O ×4 at 0.7312 0.0000 0.5068; neighbours 5 Mg at 1.97–2.11 Å
O ×4 at 0.0000 0.8053 0.6332; neighbours 1 B at 1.42 Å, 1 Al at 1.82 Å, 2 Mg at 2.23 Å
O ×4 at 0.5000 0.2526 0.2617; neighbours 6 Mg at 2.08–2.17 Å
Volume 147.3 Å³ per formula unit, formation energy −4279 kJ/mol

### FeF6
Space group P-1 (No. 2), 14 atoms in the conventional cell
Cell: a = 2.984 Å, b = 4.812 Å, c = 14.239 Å, α = 84.65 °, β = 89.75 °, γ = 72.60 °
Fe ×1 at 0.0000 0.0000 0.0000; neighbours 6 F at 1.70–2.00 Å
Fe ×1 at 0.0000 0.0000 0.5000; neighbours 6 F at 1.70–2.00 Å
F ×2 at 0.2189 0.7056 0.7785
F ×2 at 0.4151 0.2357 0.0337; neighbours 2 Fe at 1.86–2.00 Å
F ×2 at 0.2092 0.4889 0.7192
F ×2 at 0.9400 0.1192 0.6095; neighbours 1 Fe at 1.70 Å
F ×2 at 0.3469 0.2540 0.4647; neighbours 2 Fe at 1.86–2.00 Å
F ×2 at 0.9181 0.1765 0.8893; neighbours 1 Fe at 1.70 Å
Volume 97.1 Å³ per formula unit, formation energy −905 kJ/mol